Relaxed crystal structures (computed, ±1.2 kcal/mol per atom)

MoC13P4O2
Space group P-1 (No. 2), 40 atoms in the conventional cell
Cell: a = 6.595 Å, b = 9.063 Å, c = 11.172 Å, α = 90.11 °, β = 90.01 °, γ = 106.25 °
Mo ×2; neighbours 12 C at 2.16–2.83 Å, 4 P at 2.44–2.83 Å
P ×2; neighbours 2 C at 1.87–1.89 Å, 1 Mo at 2.44 Å
P ×2; neighbours 2 C at 1.87–1.89 Å, 1 Mo at 2.44 Å
P ×2; neighbours 2 C at 1.85 Å, 1 Mo at 2.53 Å
P ×2; neighbours 3 C at 1.79–1.83 Å, 1 Mo at 2.83 Å
C ×2; neighbours 2 O at 1.16 Å
C ×2; neighbours 2 C at 1.41–1.48 Å, 1 P at 1.87 Å, 1 Mo at 2.35 Å
C ×2; neighbours 2 C at 1.40–1.47 Å, 1 P at 1.89 Å, 1 Mo at 2.43 Å
C ×2; neighbours 2 C at 1.41–1.48 Å, 1 P at 1.87 Å, 1 Mo at 2.35 Å
C ×2; neighbours 2 C at 1.40–1.47 Å, 1 P at 1.89 Å, 1 Mo at 2.43 Å
C ×2; neighbours 3 C at 1.35–1.48 Å, 1 Mo at 2.83 Å
C ×2; neighbours 3 C at 1.35–1.48 Å, 1 Mo at 2.83 Å
C ×2; neighbours 2 C at 1.41–1.49 Å, 1 P at 1.85 Å, 1 Mo at 2.23 Å
C ×2; neighbours 2 C at 1.40–1.45 Å, 1 P at 1.83 Å, 1 Mo at 2.42 Å
C ×2; neighbours 2 C at 1.41–1.49 Å, 1 P at 1.85 Å, 1 Mo at 2.23 Å
C ×2; neighbours 2 C at 1.40–1.45 Å, 1 P at 1.83 Å, 1 Mo at 2.42 Å
C ×2; neighbours 2 C at 1.49 Å, 1 P at 1.79 Å, 1 Mo at 2.19 Å
C ×2; neighbours 2 C at 1.45 Å, 1 Mo at 2.16 Å
O ×2; neighbours 1 C at 1.16 Å
O ×2; neighbours 1 C at 1.16 Å
Volume 320.6 Å³ per formula unit, formation energy 278 kcal/mol

YCoAl2
Space group Cmcm (No. 63), 16 atoms in the conventional cell
Cell: a = 4.012 Å, b = 10.113 Å, c = 6.963 Å
Y ×4; neighbours 5 Co at 2.81–3.82 Å, 10 Al at 3.09–3.29 Å, 4 Y at 3.70–4.01 Å
Al ×8; neighbours 3 Co at 2.48 Å, 3 Al at 2.70–2.83 Å, 5 Y at 3.09–3.29 Å
Co ×4; neighbours 6 Al at 2.48 Å, 5 Y at 2.81–3.82 Å
Volume 70.6 Å³ per formula unit, formation energy -51 kcal/mol

CoRhGa2
Space group Cm (No. 8), 8 atoms in the conventional cell
Cell: a = 9.111 Å, b = 2.844 Å, c = 4.228 Å, β = 107.19 °
Ga ×2; neighbours 3 Co at 2.53 Å, 4 Rh at 2.55 Å, 5 Ga at 2.84 Å
Ga ×2; neighbours 4 Co at 2.53–2.57 Å, 3 Rh at 2.53–2.56 Å, 5 Ga at 2.84 Å
Co ×2; neighbours 7 Ga at 2.53–2.57 Å, 4 Rh at 2.79–3.14 Å, 2 Co at 2.84 Å
Rh ×2; neighbours 7 Ga at 2.53–2.56 Å, 4 Co at 2.79–3.14 Å, 2 Rh at 2.84 Å
Volume 52.3 Å³ per formula unit, formation energy -39 kcal/mol

TlMnO3
Space group P2_1/c (No. 14), 20 atoms in the conventional cell
Cell: a = 7.839 Å, b = 5.349 Å, c = 5.406 Å, β = 90.85 °
Mn ×2; neighbours 6 O at 1.93–2.10 Å
Mn ×2; neighbours 6 O at 1.96–2.17 Å
Tl ×4; neighbours 8 O at 2.13–2.92 Å
O ×4; neighbours 2 Mn at 1.95–2.17 Å, 2 Tl at 2.14–2.38 Å
O ×4; neighbours 2 Mn at 1.96–1.98 Å, 3 Tl at 2.14–2.92 Å
O ×4; neighbours 2 Mn at 1.93–2.10 Å, 3 Tl at 2.13–2.83 Å
Volume 56.7 Å³ per formula unit, formation energy -163 kcal/mol

Li2NiP2O7
Space group R-3c (No. 167), 72 atoms in the conventional cell
Cell: a = 4.971 Å, c = 38.625 Å
Li ×12; neighbours 3 O at 1.86 Å
Ni ×6; neighbours 6 O at 2.08 Å
P ×12; neighbours 4 O at 1.51–1.58 Å
O ×6; neighbours 2 P at 1.58 Å
O ×36; neighbours 1 P at 1.51 Å, 1 Li at 1.86 Å, 1 Ni at 2.08 Å
Volume 137.8 Å³ per formula unit, formation energy -659 kcal/mol

TaRh2
Space group Pnma (No. 62), 12 atoms in the conventional cell
Cell: a = 5.451 Å, b = 3.972 Å, c = 8.190 Å
Ta ×4; neighbours 11 Rh at 2.65–3.81 Å, 6 Ta at 3.13–3.97 Å
Rh ×4; neighbours 5 Ta at 2.65–2.81 Å, 8 Rh at 2.77–3.51 Å
Rh ×4; neighbours 6 Ta at 2.66–3.81 Å, 8 Rh at 2.74–3.51 Å
Volume 44.3 Å³ per formula unit, formation energy -42 kcal/mol

LiMnH4S2O10
Space group P2_1 (No. 4), 36 atoms in the conventional cell
Cell: a = 5.160 Å, b = 12.780 Å, c = 5.436 Å, β = 99.00 °
Li ×2; neighbours 4 O at 1.95–2.13 Å
Mn ×2; neighbours 6 O at 1.88–2.16 Å
H ×2; neighbours 1 O at 0.99 Å
H ×2; neighbours 1 O at 0.98 Å
H ×2; neighbours 1 O at 0.99 Å
H ×2; neighbours 1 O at 0.99 Å
S ×2; neighbours 4 O at 1.46–1.50 Å
S ×2; neighbours 4 O at 1.44–1.53 Å
O ×2; neighbours 1 S at 1.46 Å, 1 Li at 2.00 Å
O ×2; neighbours 1 S at 1.44 Å
O ×2; neighbours 1 S at 1.50 Å, 1 Li at 2.13 Å, 1 Mn at 2.14 Å
O ×2; neighbours 2 H at 0.99 Å, 1 Mn at 2.05 Å, 1 Li at 2.08 Å
O ×2; neighbours 1 S at 1.50 Å, 1 Mn at 1.91 Å
O ×2; neighbours 1 S at 1.47 Å, 1 Mn at 2.16 Å
O ×2; neighbours 2 H at 0.98 Å, 1 Mn at 1.92 Å
O ×2; neighbours 1 S at 1.53 Å, 1 Mn at 1.88 Å
O ×2; neighbours 1 S at 1.46 Å, 1 Li at 1.95 Å
O ×2; neighbours 1 S at 1.44 Å
Volume 177.0 Å³ per formula unit, formation energy -655 kcal/mol

LiMg2
Space group Amm2 (No. 38), 12 atoms in the conventional cell
Cell: a = 5.037 Å, b = 3.153 Å, c = 16.380 Å
Li ×2; neighbours 8 Mg at 3.09–3.15 Å, 4 Li at 3.15 Å
Li ×2; neighbours 8 Mg at 3.10–3.15 Å, 4 Li at 3.15 Å
Mg ×2; neighbours 2 Li at 3.09 Å, 10 Mg at 3.12–3.22 Å
Mg ×2; neighbours 4 Li at 3.10 Å, 8 Mg at 3.12–3.22 Å
Mg ×2; neighbours 6 Li at 3.10 Å, 6 Mg at 3.12–3.15 Å
Mg ×2; neighbours 8 Mg at 3.12–3.15 Å, 4 Li at 3.15 Å
Volume 65.0 Å³ per formula unit, formation energy -1 kcal/mol